## AgAO2 in P6_3/mmc (No. 194): A = Al, Ga and In (calculated, ±0.03 eV/atom)

| compound | a (Å) | c (Å) | volume per formula unit (Å³) | formation energy (eV/atom) |
| --- | --- | --- | --- | --- |
| AgAlO2 | 2.871 | 12.152 | 43.4 | -2.274 |
| AgGaO2 | 2.977 | 12.305 | 47.2 | -1.527 |
| AgInO2 | 3.266 | 12.532 | 57.9 | -1.285 |